Relaxed crystal structures (computed, ±0.05 eV/atom)

### Ca3CoN3
Space group P6_3/m (No. 176), 14 atoms in the conventional cell
Cell: a = 7.198 Å, c = 4.949 Å
Ca ×6 at 0.6406 0.7153 0.7500; neighbours 5 N at 2.43–2.58 Å
Co ×2 at 0.3333 0.6667 0.2500; neighbours 3 N at 1.85 Å
N ×6 at 0.6045 0.6964 0.2500; neighbours 1 Co at 1.85 Å, 5 Ca at 2.43–2.58 Å
Volume 111.0 Å³ per formula unit, formation energy -0.667 eV/atom

### CuLuSe2
Space group P3m1 (No. 156), 4 atoms in the conventional cell
Cell: a = 4.005 Å, c = 6.380 Å
Lu ×1 at 0.3333 0.6667 0.7986; neighbours 6 Se at 2.74–2.86 Å
Cu ×1 at 0.0000 0.0000 0.1906; neighbours 4 Se at 2.41–2.45 Å
Se ×1 at 0.6667 0.3333 0.0621; neighbours 3 Cu at 2.45 Å, 3 Lu at 2.86 Å
Se ×1 at 0.0000 0.0000 0.5679; neighbours 1 Cu at 2.41 Å, 3 Lu at 2.74 Å
Volume 88.6 Å³ per formula unit, formation energy -1.425 eV/atom